Median bond lengths in relaxed crystals (calculated, machine-learned potential)

bond,neighbours,"average length, median (Å)","average length, middle 80% (Å)",crystals,example
Fe(III)–O,4,1.88,1.85–1.90,253,Li8FeO5F
Fe(III)–O,5,1.95,1.92–1.99,66,Li3Fe3P4O16
Fe(III)–O,6,2.02,1.99–2.05,380,Mg11Fe30O56

* * *

Relaxed crystal structures (±0.03 eV per atom)

FeO
Space group C2/c (No. 15), 8 atoms in the conventional cell
Cell: a = 5.327 Å, b = 3.026 Å, c = 5.310 Å, β = 111.20 °
Fe ×4 at 0.2500 0.2500 0.0000
O ×4 at 0.5000 0.7114 0.2500
Volume 19.9 Å³ per formula unit, formation energy -2.75 eV per formula unit

FeO
Space group P4_2/mmc (No. 131), 4 atoms in the conventional cell
Cell: a = 2.996 Å, c = 5.335 Å
Fe ×2 at 0.0000 0.5000 0.5000
O ×2 at 0.0000 0.0000 0.2500
Volume 23.9 Å³ per formula unit, formation energy -2.63 eV per formula unit
Same arrangement of atoms: PtO

FeO
Space group P6_3/mmc (No. 194), 4 atoms in the conventional cell
Cell: a = 2.982 Å, c = 5.128 Å
Fe ×2 at 0.0000 0.0000 0.0000
O ×2 at 0.3333 0.6667 0.2500
Volume 19.7 Å³ per formula unit, formation energy -2.63 eV per formula unit
Same arrangement of atoms: MnTe

* * *

Solid-state reactions, energies at 0 K

Fe2O3 + 3 Gd2O3 = 2 Gd3FeO6   -0.58 ± 0.3 eV
6 ZnO + K2O = K2Zn6O7   -0.75 ± 0.2 eV
Rb2Se + Lu2Se3 = 2 RbLuSe2   -1.56 ± 0.2 eV
SrO + Ce2O3 = SrCe2O4   0.17 ± 0.12 eV

* * *

Relaxed crystal structures

Fe2O3
Space group Cmcm (No. 63), 20 atoms in the conventional cell
Cell: a = 2.803 Å, b = 9.336 Å, c = 7.130 Å
Fe ×4 at 0.5000 0.0000 0.5000; neighbours 6 O at 1.99–2.02 Å
Fe ×4 at 0.5000 0.2473 0.2500; neighbours 8 O at 1.99–2.55 Å
O ×4 at 0.0000 0.3982 0.2500; neighbours 4 Fe at 1.99–2.02 Å
O ×8 at 0.0000 0.1400 0.4248; neighbours 5 Fe at 1.99–2.55 Å
Volume 46.6 Å³ per formula unit, formation energy −7.72 eV per formula unit

Rb4FeO4
Space group P2_1/c (No. 14), 36 atoms in the conventional cell
Cell: a = 11.105 Å, b = 6.555 Å, c = 10.566 Å, β = 111.03 °
Rb ×4 at 0.3982 0.3121 0.7727; neighbours 5 O at 2.81–3.00 Å
Rb ×4 at 0.3945 0.7980 0.9020; neighbours 6 O at 2.69–3.70 Å
Rb ×4 at 0.1561 0.6290 0.5580; neighbours 6 O at 2.79–3.35 Å
Rb ×4 at 0.0735 0.0660 0.7173; neighbours 8 O at 2.79–3.71 Å
Fe ×4 at 0.2375 0.3827 0.9789; neighbours 4 O at 1.77–1.83 Å
O ×4 at 0.3454 0.9567 0.6137; neighbours 1 Fe at 1.83 Å, 7 Rb at 2.81–3.70 Å
O ×4 at 0.3303 0.1516 0.9905; neighbours 1 Fe at 1.81 Å, 6 Rb at 2.69–3.30 Å
O ×4 at 0.1898 0.5431 0.8300; neighbours 1 Fe at 1.81 Å, 7 Rb at 2.70–3.71 Å
O ×4 at 0.0882 0.2796 0.9736; neighbours 1 Fe at 1.77 Å, 5 Rb at 2.79–3.00 Å
Volume 179.5 Å³ per formula unit, formation energy −13.94 eV per formula unit

LiFeF3
Space group C2/m (No. 12), 40 atoms in the conventional cell
Cell: a = 14.654 Å, b = 3.208 Å, c = 11.190 Å, β = 122.10 °
Li ×4 at 0.0830 0.0000 0.1999; neighbours 4 F at 1.86–1.88 Å
Li ×4 at 0.5776 0.5000 0.7093; neighbours 4 F at 1.85–2.01 Å
Fe ×4 at 0.1553 0.5000 0.5098; neighbours 6 F at 1.94–2.18 Å
Fe ×4 at 0.3425 0.0000 0.9912; neighbours 6 F at 1.93–2.15 Å
F ×4 at 0.3207 0.5000 0.6033; neighbours 1 Li at 1.88 Å, 3 Fe at 2.07–2.18 Å
F ×4 at 0.9330 0.0000 0.1188; neighbours 2 Li at 1.88–2.01 Å, 2 Fe at 2.09 Å
F ×4 at 0.3939 0.0000 0.8642; neighbours 2 Li at 1.86 Å, 1 Fe at 1.93 Å
F ×4 at 0.0038 0.5000 0.3602; neighbours 2 Li at 1.90 Å, 1 Fe at 1.94 Å
F ×4 at 0.1544 0.0000 0.6206; neighbours 1 Li at 1.85 Å, 2 Fe at 2.03 Å
F ×4 at 0.2709 0.0000 0.1069; neighbours 3 Fe at 2.05–2.15 Å
Volume 55.7 Å³ per formula unit, formation energy −13.61 eV per formula unit

Na3Sr4Cr5F26
Space group C2/c (No. 15), 304 atoms in the conventional cell
Cell: a = 19.771 Å, b = 7.411 Å, c = 28.681 Å, β = 108.76 °
Na ×8 at 0.6239 0.9937 0.8737; neighbours 6 F at 2.22–2.63 Å
Na ×4 at 0.0000 0.5017 0.2500; neighbours 8 F at 2.45–2.55 Å
Na ×8 at 0.7524 0.4996 0.0019; neighbours 8 F at 2.31–2.53 Å
Na ×4 at 0.0000 0.9960 0.2500; neighbours 8 F at 2.31–2.84 Å
Sr ×8 at 0.8042 0.7063 0.2468; neighbours 9 F at 2.43–2.75 Å
Sr ×8 at 0.6653 0.2516 0.0929; neighbours 9 F at 2.47–2.80 Å
Sr ×8 at 0.9114 0.2899 0.3495; neighbours 9 F at 2.37–2.83 Å
Sr ×8 at 0.0638 0.7537 0.4942; neighbours 10 F at 2.45–2.86 Å
Cr ×8 at 0.8442 0.2513 0.2207; neighbours 6 F at 1.88–1.91 Å
Cr ×8 at 0.8633 0.0010 0.1127; neighbours 6 F at 1.84–1.94 Å
Cr ×8 at 0.7168 0.7091 0.1003; neighbours 6 F at 1.88–1.94 Å
Cr ×8 at 0.0821 0.2939 0.4654; neighbours 6 F at 1.88–1.96 Å
Cr ×8 at 0.0362 0.7534 0.1573; neighbours 6 F at 1.86–1.93 Å
F ×8 at 0.5627 0.2665 0.7318; neighbours 1 Cr at 1.91 Å, 2 Na at 2.31–2.48 Å, 1 Sr at 2.58 Å
F ×8 at 0.7229 0.3846 0.9172; neighbours 1 Cr at 1.85 Å, 1 Na at 2.46 Å, 1 Sr at 2.53 Å
F ×8 at 0.6851 0.8741 0.2309; neighbours 1 Cr at 1.90 Å, 3 Sr at 2.54–2.57 Å
F ×8 at 0.6695 0.0767 0.6076; neighbours 1 Cr at 1.89 Å, 2 Sr at 2.47–2.51 Å
F ×8 at 0.8775 0.6302 0.3341; neighbours 1 Cr at 1.88 Å, 3 Sr at 2.52–2.65 Å
F ×8 at 0.0050 0.5210 0.3399; neighbours 1 Cr at 1.92 Å, 2 Na at 2.24–2.55 Å, 1 Sr at 2.60 Å
F ×8 at 0.7578 0.5126 0.5907; neighbours 1 Cr at 1.89 Å, 2 Na at 2.23–2.52 Å, 1 Sr at 2.54 Å
F ×8 at 0.6286 0.0184 0.7968; neighbours 1 Cr at 1.90 Å, 2 Na at 2.25–2.47 Å, 1 Sr at 2.68 Å
F ×8 at 0.5483 0.4155 0.9874; neighbours 1 Cr at 1.88 Å, 2 Sr at 2.47–2.72 Å
F ×8 at 0.9159 0.1977 0.0977; neighbours 2 Cr at 1.92–1.96 Å, 1 Na at 2.63 Å
F ×8 at 0.9780 0.7501 0.4107; neighbours 1 Cr at 1.88 Å, 2 Sr at 2.45–2.80 Å
F ×8 at 0.8130 0.9649 0.7423; neighbours 1 Cr at 1.89 Å, 2 Sr at 2.45–2.75 Å
F ×8 at 0.4481 0.6277 0.6515; neighbours 2 Cr at 1.91–1.94 Å, 1 Na at 2.83 Å
F ×8 at 0.6870 0.6973 0.8703; neighbours 2 Cr at 1.92–1.94 Å, 1 Na at 2.54 Å
F ×8 at 0.8734 0.9068 0.9219; neighbours 1 Cr at 1.90 Å, 3 Sr at 2.59–2.83 Å
F ×8 at 0.5725 0.9112 0.5211; neighbours 1 Cr at 1.88 Å, 3 Sr at 2.58–2.86 Å
F ×8 at 0.7811 0.1556 0.3347; neighbours 1 Cr at 1.89 Å, 2 Sr at 2.43–2.67 Å
F ×8 at 0.7041 0.7699 0.0343; neighbours 1 Cr at 1.88 Å, 2 Na at 2.31–2.52 Å, 1 Sr at 2.65 Å
F ×8 at 0.5830 0.5275 0.6595; neighbours 1 Cr at 1.86 Å, 1 Sr at 2.37 Å
F ×8 at 0.3612 0.6114 0.5549; neighbours 1 Cr at 1.84 Å, 1 Na at 2.46 Å, 1 Sr at 2.55 Å
F ×8 at 0.9851 0.3480 0.4325; neighbours 1 Cr at 1.89 Å, 2 Sr at 2.40–2.69 Å
F ×8 at 0.3841 0.9844 0.5509; neighbours 1 Cr at 1.89 Å, 2 Na at 2.22–2.53 Å, 1 Sr at 2.59 Å
F ×8 at 0.9398 0.7606 0.2720; neighbours 1 Cr at 1.93 Å, 2 Na at 2.31–2.45 Å, 1 Sr at 2.57 Å
F ×8 at 0.1223 0.1260 0.3254; neighbours 2 Cr at 1.90–1.94 Å, 1 Na at 2.84 Å
F ×8 at 0.7505 0.2245 0.8214; neighbours 1 Cr at 1.88 Å, 2 Sr at 2.49–2.72 Å
F ×8 at 0.6760 0.2669 0.0044; neighbours 1 Cr at 1.89 Å, 2 Na at 2.31–2.47 Å, 1 Sr at 2.62 Å
Volume 497.4 Å³ per formula unit, formation energy −130.21 eV per formula unit

K2TlAuI6
Space group Fm-3m (No. 225), 40 atoms in the conventional cell
Cell: a = 11.683 Å
K ×8 at 0.2500 0.7500 0.2500; neighbours 12 I at 4.13 Å
Tl ×4 at 0.5000 0.5000 0.0000; neighbours 6 I at 3.01 Å
Au ×4 at 0.5000 0.5000 0.5000; neighbours 6 I at 2.83 Å
I ×24 at 0.2576 0.0000 0.0000; neighbours 1 Au at 2.83 Å, 1 Tl at 3.01 Å, 4 K at 4.13 Å
Volume 398.7 Å³ per formula unit, formation energy −6.97 eV per formula unit

NaLaO2
Space group R-3m (No. 166), 12 atoms in the conventional cell
Cell: a = 3.655 Å, c = 16.603 Å
Na ×3 at 0.0000 0.0000 0.0000; neighbours 6 O at 2.62 Å
La ×3 at 0.3333 0.6667 0.1667; neighbours 6 O at 2.43 Å
O ×6 at 0.0000 0.0000 0.2398; neighbours 3 La at 2.43 Å, 3 Na at 2.62 Å
Volume 64.0 Å³ per formula unit, formation energy −11.54 eV per formula unit

Sr16Fe16O45
Space group P1 (No. 1), 77 atoms in the conventional cell
Cell: a = 5.449 Å, b = 9.422 Å, c = 18.038 Å, α = 79.81 °, β = 89.93 °, γ = 90.00 °
Sr: neighbours 10 to 12 O at 2.56–3.03 Å
Fe: neighbours 5 to 6 O at 1.82–2.10 Å
O: neighbours 2 Fe at 1.82–2.10 Å, 4 Sr at 2.56–3.03 Å
Volume 911.6 Å³ per formula unit, formation energy −178.19 eV per formula unit

CsNa2BO3
Space group Pmmn (No. 59), 14 atoms in the conventional cell, origin choice 2
Cell: a = 5.760 Å, b = 6.198 Å, c = 5.560 Å
Cs ×2 at 0.2500 0.2500 0.8715; neighbours 12 O at 2.93–3.54 Å
Na ×4 at 0.2500 0.5184 0.3612; neighbours 5 O at 2.33–2.46 Å
B ×2 at 0.2500 0.7500 0.7822; neighbours 3 O at 1.38–1.40 Å
O ×4 at 0.0431 0.7500 0.6509; neighbours 1 B at 1.40 Å, 4 Na at 2.37–2.46 Å, 4 Cs at 3.15–3.54 Å
O ×2 at 0.2500 0.7500 0.0301; neighbours 1 B at 1.38 Å, 2 Na at 2.33 Å, 4 Cs at 2.93–3.22 Å
Volume 99.3 Å³ per formula unit, formation energy −15.58 eV per formula unit

* * *

Average Li voltages between lowest structures, 0 K (±0.13 V)

- FeH2PO5: step FeH2PO5 to LiFeH2PO5, Li per unit of it 0 to 1, voltage against Li metal 2.95 V
- FeH2P3O10: step FeH2P3O10 to LiFeH2P3O10, Li per unit of it 0 to 1, voltage against Li metal 2.68 V
- FeNbO4: step FeNbO4 to LiFeNbO4, Li per unit of it 0 to 1, voltage against Li metal 2.31 V
- FeO2: step LiFeO2 to Li2FeO2, Li per unit of it 1 to 2, voltage against Li metal 1.38 V
- FeO3: step Li2FeO3 to Li3FeO3, Li per unit of it 2 to 3, voltage against Li metal 2.65 V
- FeO4: step Li3FeO4 to Li5FeO4, Li per unit of it 3 to 5, voltage against Li metal 2.90 V
- FeO4: step Li5FeO4 to Li6FeO4, Li per unit of it 5 to 6, voltage against Li metal 0.97 V

* * *

Relaxed crystal structures (±0.03 eV/atom)

### ZnFe2V3O11
Space group P-1 (No. 2), 34 atoms in the conventional cell
Cell: a = 6.402 Å, b = 6.779 Å, c = 10.106 Å, α = 97.32 °, β = 103.20 °, γ = 101.64 °
V ×2 at 0.1677 0.4923 0.2996
V ×2 at 0.1964 0.0718 0.6256
V ×2 at 0.2335 0.1709 0.9673
Zn ×2 at 0.1950 0.6728 0.9992
Fe ×2 at 0.6652 0.3744 0.3320
Fe ×2 at 0.2536 0.0038 0.2730
O ×2 at 0.1311 0.0054 0.4345
O ×2 at 0.2410 0.7094 0.2324
O ×2 at 0.2209 0.9841 0.0703
O ×2 at 0.5948 0.0553 0.3324
O ×2 at 0.5086 0.7264 0.0219
O ×2 at 0.3093 0.3156 0.6545
O ×2 at 0.0969 0.0567 0.7934
O ×2 at 0.1297 0.3711 0.0209
O ×2 at 0.8869 0.3785 0.2245
O ×2 at 0.1954 0.5715 0.4645
O ×2 at 0.3371 0.3108 0.2927
Volume 205.6 Å³ per formula unit, formation energy -2.116 eV/atom

### Zn3Fe4V6O24
Space group P-1 (No. 2), 37 atoms in the conventional cell
Cell: a = 6.653 Å, b = 7.992 Å, c = 9.710 Å, α = 105.10 °, β = 105.69 °, γ = 102.43 °
V ×2 at 0.8981 0.9075 0.6665
V ×2 at 0.2232 0.6546 0.2742
V ×2 at 0.6007 0.2714 0.1273
Zn ×1 at 0.0000 0.5000 0.5000
Zn ×2 at 0.7149 0.7000 0.2069
Fe ×2 at 0.3802 0.9536 0.6093
Fe ×2 at 0.0465 0.2098 0.0139
O ×2 at 0.0707 0.0529 0.1423
O ×2 at 0.5546 0.1229 0.2205
O ×2 at 0.1838 0.4358 0.1922
O ×2 at 0.9854 0.2862 0.8346
O ×2 at 0.2351 0.7811 0.9705
O ×2 at 0.8685 0.9666 0.3491
O ×2 at 0.5280 0.2308 0.7278
O ×2 at 0.3524 0.2647 0.9976
O ×2 at 0.3335 0.0360 0.4235
O ×2 at 0.2160 0.6985 0.4607
O ×2 at 0.7356 0.4831 0.2634
O ×2 at 0.1255 0.3055 0.4153
Volume 456.6 Å³ per formula unit, formation energy -2.100 eV/atom

### FeWO4
Space group P-1 (No. 2), 12 atoms in the conventional cell
Cell: a = 4.711 Å, b = 4.947 Å, c = 5.690 Å, α = 89.82 °, β = 88.47 °, γ = 89.83 °
Fe ×2 at 0.4975 0.2498 0.6717
W ×2 at 0.9929 0.7507 0.8191
O ×2 at 0.7500 0.6026 0.6239
O ×2 at 0.2590 0.8927 0.6225
O ×2 at 0.7849 0.5678 0.1073
O ×2 at 0.2149 0.9350 0.1057
Volume 66.3 Å³ per formula unit, formation energy -2.039 eV/atom

### Fe2W3O12
Space group P2_1/c (No. 14), 136 atoms in the conventional cell
Cell: a = 15.815 Å, b = 9.261 Å, c = 15.768 Å, β = 109.27 °
Fe ×4 at 0.1850 0.0255 0.5662
Fe ×4 at 0.5836 0.0169 0.6898
Fe ×4 at 0.6818 0.4655 0.5622
Fe ×4 at 0.0451 0.4599 0.6744
W ×4 at 0.2489 0.3869 0.6098
W ×4 at 0.5119 0.7527 0.5050
W ×4 at 0.1369 0.1274 0.7760
W ×4 at 0.9802 0.2548 0.9833
W ×4 at 0.7875 0.1306 0.6390
W ×4 at 0.6152 0.3837 0.7660
O ×4 at 0.5863 0.6085 0.5068
O ×4 at 0.3321 0.3938 0.7174
O ×4 at 0.5006 0.1386 0.5911
O ×4 at 0.0007 0.1122 0.9175
O ×4 at 0.5953 0.1875 0.0005
O ×4 at 0.2468 0.2122 0.5630
O ×4 at 0.6390 0.4434 0.6695
O ×4 at 0.8781 0.3422 0.9246
O ×4 at 0.7752 0.3192 0.6188
O ×4 at 0.8755 0.1012 0.7418
O ×4 at 0.0950 0.3067 0.7657
O ×4 at 0.7678 0.6171 0.6252
O ×4 at 0.5118 0.4602 0.7636
O ×4 at 0.1712 0.0894 0.6826
O ×4 at 0.6100 0.1921 0.7661
O ×4 at 0.1426 0.4242 0.6200
O ×4 at 0.6858 0.0657 0.6477
O ×4 at 0.7270 0.0187 0.9605
O ×4 at 0.0684 0.1185 0.5037
O ×4 at 0.5545 0.8547 0.6045
O ×4 at 0.8084 0.0395 0.5492
O ×4 at 0.6999 0.4380 0.8656
O ×4 at 0.9744 0.3106 0.5877
O ×4 at 0.0527 0.0024 0.7789
Volume 272.5 Å³ per formula unit, formation energy -2.005 eV/atom

### FeW2O8
Space group P2/c (No. 13), 22 atoms in the conventional cell
Cell: a = 5.015 Å, b = 5.723 Å, c = 10.385 Å, β = 117.35 °
Fe ×2 at 0.0000 0.3349 0.7500
W ×4 at 0.2649 0.1915 0.5041
O ×4 at 0.7764 0.3631 0.8649
O ×4 at 0.3205 0.8888 0.3902
O ×4 at 0.2490 0.6015 0.8757
O ×4 at 0.8584 0.9086 0.9018
Volume 132.4 Å³ per formula unit, formation energy -1.826 eV/atom

### YFeW2O8
Space group P-1 (No. 2), 24 atoms in the conventional cell
Cell: a = 5.032 Å, b = 5.650 Å, c = 9.981 Å, α = 91.07 °, β = 95.36 °, γ = 91.16 °
Y ×2 at 0.2711 0.7085 0.2598
Fe ×2 at 0.2489 0.7050 0.7360
W ×2 at 0.2543 0.1816 0.4894
W ×2 at 0.2498 0.1812 0.0070
O ×2 at 0.4192 0.3734 0.1344
O ×2 at 0.1084 0.3733 0.3521
O ×2 at 0.4760 0.9441 0.6223
O ×2 at 0.0336 0.9094 0.8889
O ×2 at 0.8984 0.6192 0.1121
O ×2 at 0.6286 0.5849 0.3856
O ×2 at 0.4546 0.8905 0.0952
O ×2 at 0.0470 0.8867 0.4058
Volume 141.2 Å³ per formula unit, formation energy -2.464 eV/atom

### YFeW2O8
Space group Pc (No. 7), 24 atoms in the conventional cell
Cell: a = 5.081 Å, b = 5.588 Å, c = 10.724 Å, β = 112.45 °
Y ×2 at 0.9992 0.7878 0.7514
Fe ×2 at 0.5024 0.8093 0.2558
W ×2 at 0.7562 0.3222 0.5090
W ×2 at 0.2336 0.6820 0.4925
O ×2 at 0.2603 0.1213 0.8567
O ×2 at 0.7305 0.8724 0.1386
O ×2 at 0.8551 0.5664 0.3776
O ×2 at 0.1377 0.4244 0.6144
O ×2 at 0.7764 0.9004 0.8895
O ×2 at 0.2402 0.1017 0.1194
O ×2 at 0.3629 0.6109 0.9052
O ×2 at 0.6456 0.3843 0.0897
Volume 140.7 Å³ per formula unit, formation energy -2.467 eV/atom

### Zn2FeWO6
Space group R3 (No. 146), 30 atoms in the conventional cell
Cell: a = 5.182 Å, c = 13.842 Å
Zn ×3 at 0.0000 0.0000 0.7742
Zn ×3 at 0.3333 0.6667 0.9091
Fe ×3 at 0.6667 0.3333 0.8166
W ×3 at 0.0000 0.0000 0.9851
O ×9 at 0.7166 0.7029 0.8883
O ×9 at 0.6302 0.9882 0.7177
Volume 107.3 Å³ per formula unit, formation energy -1.890 eV/atom